# Relaxed crystal structures (computed, machine-learned potential, ±1.2 kcal/mol per atom)

### Rb3Mo
Space group I4/mmm (No. 139), 8 atoms in the conventional cell
Cell: a = 6.456 Å, c = 10.732 Å
Rb ×4 at 0.0000 0.5000 0.2500; neighbours 4 Mo at 4.20 Å, 10 Rb at 4.20–5.37 Å
Rb ×2 at 0.5000 0.5000 0.0000; neighbours 8 Rb at 4.20 Å, 4 Mo at 4.56 Å
Mo ×2 at 0.5000 0.5000 0.5000; neighbours 12 Rb at 4.20–4.56 Å
Volume 223.6 Å³ per formula unit, formation energy 113 kcal/mol

---

### Rb3Mo
Space group Fm-3m (No. 225), 16 atoms in the conventional cell
Cell: a = 9.679 Å
Rb ×8 at 0.2500 0.2500 0.7500; neighbours 10 Rb at 4.19–4.84 Å, 4 Mo at 4.19 Å
Rb ×4 at 0.0000 0.0000 0.0000; neighbours 8 Rb at 4.19 Å
Mo ×4 at 0.5000 0.5000 0.5000; neighbours 8 Rb at 4.19 Å
Volume 226.7 Å³ per formula unit, formation energy 113 kcal/mol
Same arrangement of atoms: Rb3Dy, MgEu3, Li3Ga, Au3Ge

---

### Rb4Mo21S25
Space group R-3c (No. 167), 300 atoms in the conventional cell
Cell: a = 9.281 Å, c = 83.553 Å
Rb ×12 at 0.6667 0.3333 0.9340; neighbours 10 S at 3.18–3.81 Å
Rb ×12 at 0.0000 0.0000 0.1600; neighbours 10 S at 3.40–3.94 Å
Mo ×36 at 0.0202 0.1720 0.9600; neighbours 5 S at 2.39–2.57 Å, 4 Mo at 2.62–2.77 Å
Mo ×36 at 0.8407 0.0143 0.9872; neighbours 4 S at 2.45–2.57 Å, 6 Mo at 2.64–2.77 Å
Mo ×18 at 0.5005 0.3333 0.0833; neighbours 4 S at 2.40–2.46 Å, 6 Mo at 2.67–2.77 Å
Mo ×36 at 0.4978 0.1727 0.0562; neighbours 5 S at 2.40–2.62 Å, 4 Mo at 2.65–2.77 Å
S ×36 at 0.3195 0.2928 0.0137; neighbours 4 Mo at 2.47–2.57 Å, 2 Rb at 3.46–3.49 Å
S ×12 at 0.0000 0.0000 0.9378; neighbours 3 Mo at 2.39 Å, 1 Rb at 3.21 Å
S ×36 at 0.6479 0.0223 0.0589; neighbours 4 Mo at 2.40–2.46 Å, 1 Rb at 3.18 Å
S ×36 at 0.9528 0.6585 0.8709; neighbours 4 Mo at 2.45–2.50 Å, 2 Rb at 3.81–3.94 Å
S ×12 at 0.6667 0.3333 0.1327; neighbours 3 Mo at 2.40 Å, 1 Rb at 3.40 Å
S ×18 at 0.9728 0.3333 0.0833; neighbours 4 Mo at 2.46–2.62 Å, 2 Rb at 3.54 Å
Volume 1038.8 Å³ per formula unit, formation energy -970 kcal/mol

---

### Rb8Mo33S37
Space group R-3c (No. 167), 468 atoms in the conventional cell
Cell: a = 9.189 Å, c = 136.934 Å
Rb ×12 at 0.6667 0.3333 0.2402
Rb ×12 at 0.6667 0.3333 0.2073
Rb ×12 at 0.6667 0.3333 0.1739
Rb ×12 at 0.3333 0.6667 0.4716
Mo ×36 at 0.9924 0.8304 0.2666
Mo ×18 at 0.1656 0.6667 0.4167
Mo ×36 at 0.8183 0.3112 0.2769
Mo ×36 at 0.8425 0.4911 0.2934
Mo ×36 at 0.8226 0.3129 0.3092
Mo ×36 at 0.8429 0.4885 0.3254
S ×36 at 0.2951 0.9813 0.2650
S ×18 at 0.6423 0.6667 0.4167
S ×36 at 0.9967 0.6201 0.2782
S ×36 at 0.9584 0.2999 0.2930
S ×36 at 0.9981 0.6242 0.3094
S ×36 at 0.9564 0.2915 0.3253
S ×12 at 0.0000 0.0000 0.2801
S ×12 at 0.6667 0.3333 0.2634
Volume 1668.9 Å³ per formula unit, formation energy -1551 kcal/mol

---

### Rb2MoSe4
Space group Pnma (No. 62), 28 atoms in the conventional cell
Cell: a = 9.951 Å, b = 7.176 Å, c = 12.657 Å
Rb ×4 at 0.4546 0.7500 0.8436; neighbours 9 Se at 3.37–3.63 Å
Rb ×4 at 0.1610 0.7500 0.1112; neighbours 10 Se at 3.60–4.06 Å
Mo ×4 at 0.2517 0.7500 0.4265; neighbours 4 Se at 2.30–2.33 Å
Se ×8 at 0.1467 0.5079 0.8538; neighbours 1 Mo at 2.30 Å, 5 Rb at 3.52–4.06 Å
Se ×4 at 0.5233 0.7500 0.1143; neighbours 1 Mo at 2.33 Å, 5 Rb at 3.49–3.74 Å
Se ×4 at 0.2877 0.7500 0.6069; neighbours 1 Mo at 2.31 Å, 4 Rb at 3.37–3.62 Å
Volume 225.9 Å³ per formula unit, formation energy -144 kcal/mol

---

### Rb2Mo15Se19
Space group R-3c (No. 167), 216 atoms in the conventional cell
Cell: a = 9.751 Å, c = 58.003 Å
Rb ×12 at 0.6667 0.3333 0.9464; neighbours 11 Se at 3.27–3.80 Å
Mo ×36 at 0.8323 0.8534 0.9806; neighbours 5 Se at 2.53–2.61 Å, 4 Mo at 2.67–2.73 Å
Mo ×36 at 0.6763 0.4948 0.0441; neighbours 5 Se at 2.53–2.70 Å, 4 Mo at 2.65–2.78 Å
Mo ×18 at 0.5082 0.3333 0.0833; neighbours 4 Se at 2.53–2.59 Å, 6 Mo at 2.68–2.78 Å
Se ×36 at 0.6754 0.7137 0.0165; neighbours 4 Mo at 2.54–2.67 Å, 1 Rb at 3.80 Å
Se ×36 at 0.6264 0.6442 0.9526; neighbours 4 Mo at 2.53–2.60 Å, 1 Rb at 3.27 Å
Se ×18 at 0.6667 0.6396 0.0833; neighbours 4 Mo at 2.59–2.70 Å, 2 Rb at 3.80 Å
Se ×12 at 0.0000 0.0000 0.9460; neighbours 3 Mo at 2.53 Å, 1 Rb at 3.42 Å
Se ×12 at 0.6667 0.3333 0.0093; neighbours 3 Mo at 2.53 Å, 1 Rb at 3.65 Å
Volume 796.2 Å³ per formula unit, formation energy -560 kcal/mol

---

### Rb5Mo27Se31
Space group P6_3/m (No. 176), 126 atoms in the conventional cell
Cell: a = 9.477 Å, c = 37.382 Å
Rb ×4 at 0.3333 0.6667 0.0221; neighbours 10 Se at 3.48–3.80 Å
Rb ×4 at 0.6667 0.3333 0.8133; neighbours 9 Se at 3.50–3.79 Å
Rb ×2 at 0.0000 0.0000 0.7500; neighbours 11 Se at 3.52–3.93 Å
Mo ×12 at 0.1550 0.1696 0.0291; neighbours 4 Se at 2.56–2.68 Å, 6 Mo at 2.67–2.80 Å
Mo ×6 at 0.1810 0.4954 0.7500; neighbours 4 Se at 2.61–2.69 Å, 6 Mo at 2.67–2.71 Å
Mo ×12 at 0.6883 0.1848 0.3705; neighbours 5 Se at 2.52–2.68 Å, 4 Mo at 2.63–2.77 Å
Mo ×12 at 0.6496 0.4862 0.1907; neighbours 4 Se at 2.56–2.67 Å, 6 Mo at 2.66–2.77 Å
Mo ×12 at 0.0207 0.8514 0.9090; neighbours 5 Se at 2.52–2.67 Å, 4 Mo at 2.63–2.80 Å
Se ×12 at 0.9635 0.6653 0.3106; neighbours 4 Mo at 2.59–2.69 Å, 2 Rb at 3.50–3.77 Å
Se ×4 at 0.0000 0.0000 0.6448; neighbours 3 Mo at 2.52 Å, 1 Rb at 3.93 Å
Se ×12 at 0.7070 0.6650 0.9145; neighbours 4 Mo at 2.56–2.63 Å, 1 Rb at 3.80 Å
Se ×12 at 0.6238 0.6255 0.1345; neighbours 4 Mo at 2.56–2.62 Å, 1 Rb at 3.55 Å
Se ×12 at 0.9698 0.2992 0.4686; neighbours 4 Mo at 2.58–2.68 Å, 2 Rb at 3.48–3.64 Å
Se ×6 at 0.6311 0.0042 0.7500; neighbours 4 Mo at 2.61–2.67 Å, 3 Rb at 3.52–3.79 Å
Se ×4 at 0.6667 0.3333 0.4242; neighbours 3 Mo at 2.52 Å, 1 Rb at 3.66 Å
Volume 1453.7 Å³ per formula unit, formation energy -1019 kcal/mol

---

### RbMo6Se7
Space group R-3 (No. 148), 84 atoms in the conventional cell
Cell: a = 9.498 Å, c = 24.665 Å
Rb ×6 at 0.6667 0.3333 0.2009; neighbours 10 Se at 3.49–3.80 Å
Mo ×18 at 0.4881 0.6522 0.2107; neighbours 4 Se at 2.56–2.68 Å, 6 Mo at 2.67–2.80 Å
Mo ×18 at 0.5026 0.8152 0.3046; neighbours 5 Se at 2.52–2.67 Å, 4 Mo at 2.63–2.80 Å
Se ×18 at 0.6676 0.9592 0.0372; neighbours 4 Mo at 2.56–2.62 Å, 1 Rb at 3.80 Å
Se ×6 at 0.6667 0.3333 0.0526; neighbours 3 Mo at 2.52 Å, 1 Rb at 3.66 Å
Se ×18 at 0.6321 0.6368 0.1191; neighbours 4 Mo at 2.58–2.68 Å, 2 Rb at 3.49–3.67 Å
Volume 321.2 Å³ per formula unit, formation energy -223 kcal/mol